Crystal structures of LiAlVO4 (calculated, ±5 kJ/mol)

1) R-3, 85.4 Å³ per formula unit, energy above the lowest 45.4 kJ/mol; a = 13.768 Å, c = 9.369 Å
   Li (0.811, 0.788, 0.260): 4 O at 1.90–2.02 Å
   Al (0.805, 0.790, 0.576): 4 O at 1.72–1.79 Å
   V (0.551, 0.694, 0.581): 4 O at 1.76–1.85 Å
   O (0.543, 0.761, 0.739): 2 V at 1.78–1.85 Å, 1 Li at 2.02 Å
   O (0.667, 0.671, 0.582): 1 V at 1.77 Å, 1 Al at 1.78 Å, 1 Li at 1.91 Å
   O (0.868, 0.793, 0.744): 1 V at 1.76 Å, 1 Al at 1.79 Å, 1 Li at 2.01 Å
   O (0.879, 0.782, 0.433): 2 Al at 1.72 Å, 1 Li at 1.90 Å

2) P2_1/c, 66.2 Å³ per formula unit, energy above the lowest 0.0 kJ/mol; a = 2.850 Å, b = 9.415 Å, c = 10.256 Å, β = 105.9 °
   Li (0.604, 0.404, 0.357): 4 O at 1.91–2.09 Å
   Al (0.127, 0.502, 0.874): 6 O at 1.86–1.95 Å
   V (0.340, 0.281, 0.641): 6 O at 1.71–2.11 Å, 2 V at 2.85 Å
   O (0.281, 0.396, 0.033): 3 Al at 1.86–1.95 Å, 1 V at 1.98 Å
   O (0.825, 0.365, 0.547): 2 V at 1.71–2.04 Å, 1 Li at 1.91 Å
   O (0.532, 0.425, 0.778): 2 Al at 1.86 Å, 1 V at 1.92 Å, 1 Li at 2.09 Å
   O (0.984, 0.329, 0.239): 2 V at 1.92–2.11 Å, 1 Al at 1.95 Å, 2 Li at 1.97 Å

3) P6_222, 100.6 Å³ per formula unit, energy above the lowest 74.1 kJ/mol; a = 5.392 Å, c = 11.979 Å
   Li (0.000, 0.000, 0.833): 4 O at 2.02 Å
   Al (0.500, 0.500, 0.833): 4 O at 1.75 Å
   V (0.500, 0.500, 0.333): 4 O at 1.78 Å
   O (0.815, 0.614, 0.757): 1 Al at 1.75 Å, 1 V at 1.78 Å, 1 Li at 2.02 Å

4) P4_322, 65.4 Å³ per formula unit, energy above the lowest 8.5 kJ/mol; a = 5.712 Å, c = 8.014 Å
   Li (0.000, 0.229, 0.000): 6 O at 1.99–2.14 Å
   Al (0.258, 0.258, 0.625): 4 O at 1.77–1.79 Å
   V (0.500, 0.777, 0.500): 6 O at 1.82–2.04 Å
   O (0.006, 0.267, 0.260): 1 Al at 1.77 Å, 1 V at 1.82 Å, 2 Li at 1.99–2.10 Å
   O (0.266, 0.494, 0.011): 1 Al at 1.79 Å, 2 V at 1.93–2.04 Å, 1 Li at 2.14 Å

* * *

ZV2Al20 in Fd-3m (No. 227): Z = La, Pr, Sm and Eu (±1.2 kcal/mol per atom)

| compound | a (Å) | volume per formula unit (Å³) | Z–Al distance (Å) | formation energy (kcal/mol) |
| --- | --- | --- | --- | --- |
| LaV2Al20 | 14.521 | 382.8 | 3.14 | -118 |
| PrV2Al20 | 14.476 | 379.2 | 3.13 | -121 |
| SmV2Al20 | 14.457 | 377.7 | 3.13 | -118 |
| EuV2Al20 | 14.485 | 379.9 | 3.14 | -108 |

* * *

Crystal structures of VAl3 (±0.6 kcal/mol)

A) I4/mmm, 58.4 Å³ per formula unit, energy above the lowest 0.0 kcal/mol
   Al: 4 V at 2.65 Å, 8 Al at 2.80 Å
   Al: 8 Al at 2.65–2.80 Å, 4 V at 2.80 Å
   V: 12 Al at 2.65–2.80 Å, 4 V at 3.75 Å
B) Pm-3m, 59.0 Å³ per formula unit, energy above the lowest 12.6 kcal/mol
   Al: 8 Al at 2.75 Å, 4 V at 2.75 Å
   V: 12 Al at 2.75 Å

* * *

Crystal structures of Mg14VAl (±2 kcal/mol)

1) P-6m2, 343.6 Å³ per formula unit, energy above the lowest 2.4 kcal/mol; a = 6.276 Å, c = 10.073 Å
   Mg: 10 to 12 Mg at 3.05–3.23 Å, 0 to 2 Al at 3.09–3.14 Å, 0 to 2 V at 3.06–3.14 Å
   Al: 12 Mg at 3.09–3.14 Å
   V: 12 Mg at 3.06–3.14 Å
2) Amm2, 342.8 Å³ per formula unit, energy above the lowest 0.0 kcal/mol; a = 10.150 Å, b = 6.209 Å, c = 10.877 Å
   Mg: 8 to 12 Mg at 3.05–3.21 Å, 0 to 2 V at 3.01–3.16 Å, 0 to 2 Al at 3.02–3.15 Å
   Al: 10 Mg at 3.02–3.15 Å, 2 V at 3.10 Å
   V: 10 Mg at 3.01–3.16 Å, 2 Al at 3.10 Å

* * *

Relaxed crystal structure (±5 kJ/mol per atom)

V2Al
Space group Fmmm (No. 69), 12 atoms in the conventional cell
Cell: a = 3.213 Å, b = 4.152 Å, c = 12.656 Å
Al ×4 at 0.5000 0.5000 0.5000
V ×8 at 0.5000 0.0000 0.3315
Volume 42.2 Å³ per formula unit, formation energy -42 kJ/mol

* * *

Crystal structures of VFe2Al (±7 meV/atom)

A) Fm-3m, 46.6 Å³ per formula unit, energy above the lowest 0 meV/atom; a = 5.713 Å
   Al (0.500, 0.000, 0.000): 8 Fe at 2.47 Å, 6 V at 2.86 Å
   V (0.000, 0.000, 0.000): 8 Fe at 2.47 Å, 6 Al at 2.86 Å
   Fe (0.250, 0.250, 0.750): 4 V at 2.47 Å, 4 Al at 2.47 Å, 6 Fe at 2.86 Å
B) P4/mmm, 46.9 Å³ per formula unit, energy above the lowest 52 meV/atom; a = 2.871 Å, c = 5.694 Å
   Al (0.000, 0.000, 0.000): 8 Fe at 2.51 Å, 2 V at 2.85 Å, 4 Al at 2.87 Å
   V (0.000, 0.000, 0.500): 8 Fe at 2.45 Å, 2 Al at 2.85 Å, 4 V at 2.87 Å
   Fe (0.500, 0.500, 0.741): 4 V at 2.45 Å, 4 Al at 2.51 Å, 6 Fe at 2.75–2.95 Å
C) F-43m, 50.7 Å³ per formula unit, energy above the lowest 236 meV/atom; a = 5.877 Å
   Al (0.250, 0.750, 0.250): 10 Fe at 2.54–2.94 Å, 4 V at 2.54 Å
   V (0.000, 0.000, 0.000): 4 Al at 2.54 Å, 10 Fe at 2.54–2.94 Å
   Fe (0.500, 0.000, 0.000): 4 Fe at 2.54 Å, 4 Al at 2.54 Å, 6 V at 2.94 Å
   Fe (0.250, 0.250, 0.250): 4 Fe at 2.54 Å, 4 V at 2.54 Å, 6 Al at 2.94 Å

* * *

Crystal structures of V3Al

1) Pm-3n, 55.9 Å³ per formula unit, relative energy 0 meV/atom
   Al: 12 V at 2.69 Å
   V: 10 V at 2.41–2.95 Å, 4 Al at 2.69 Å
2) Cmmm, 55.9 Å³ per formula unit, relative energy 43 meV/atom
   Al: 4 Al at 2.62 Å, 8 V at 2.67–3.01 Å
   V: 10 V at 2.61–3.14 Å, 4 Al at 2.67–3.01 Å
   V: 14 V at 2.61–3.14 Å

* * *

Relaxed crystal structures (±5 kJ/mol per atom)

VFe2Al
Space group F-43m (No. 216), 16 atoms in the conventional cell
Cell: a = 5.877 Å
Al ×4; neighbours 10 Fe at 2.54–2.94 Å, 4 V at 2.54 Å
V ×4; neighbours 4 Al at 2.54 Å, 10 Fe at 2.54–2.94 Å
Fe ×4; neighbours 4 Fe at 2.54 Å, 4 Al at 2.54 Å, 6 V at 2.94 Å
Fe ×4; neighbours 4 Fe at 2.54 Å, 4 V at 2.54 Å, 6 Al at 2.94 Å
Volume 50.7 Å³ per formula unit, formation energy -41 kJ/mol
Same arrangement of atoms: Mn2CoSi, Mn2CoAl, Li2AgPb, BaMg2Hf

Lu2CoGa3
Space group P6_3/mmc (No. 194), 24 atoms in the conventional cell
Cell: a = 8.614 Å, c = 6.738 Å
Lu ×2; neighbours 12 Ga at 2.92–3.24 Å, 8 Lu at 3.37–4.32 Å
Lu ×6; neighbours 4 Co at 2.82–3.22 Å, 8 Ga at 2.99–3.03 Å, 6 Lu at 3.44–4.32 Å
Ga ×12; neighbours 1 Co at 2.41 Å, 3 Ga at 2.63–2.77 Å, 6 Lu at 2.92–3.24 Å
Co ×4; neighbours 3 Ga at 2.41 Å, 6 Lu at 2.82–3.22 Å, 1 Co at 3.05 Å
Volume 108.2 Å³ per formula unit, formation energy -374 kJ/mol
Same arrangement of atoms: Er2CoGa3

* * *

Crystal structures of Li2AlVO4 (±1.2 kcal/mol)

A) Pc, 83.9 Å³ per formula unit, energy above the lowest 19.0 kcal/mol; a = 4.796 Å, b = 5.484 Å, c = 7.973 Å, β = 126.8 °
   Li: 4 O at 1.93–2.02 Å
   Al: 4 O at 1.76 Å
   V: 4 O at 1.88–1.94 Å
   O: 1 Al at 1.76 Å, 1 V at 1.88–1.94 Å, 2 Li at 1.93–2.02 Å

B) P2_1/c, 85.4 Å³ per formula unit, energy above the lowest 20.6 kcal/mol; a = 4.889 Å, b = 10.916 Å, c = 8.008 Å, β = 127.0 °
   Li: 4 O at 1.93–2.06 Å
   Al: 4 O at 1.75–1.77 Å
   V: 4 O at 1.89–1.94 Å
   O: 1 Al at 1.75–1.77 Å, 1 V at 1.89–1.94 Å, 2 Li at 1.93–2.06 Å

C) C222_1, 88.0 Å³ per formula unit, energy above the lowest 21.1 kcal/mol; a = 7.374 Å, b = 7.558 Å, c = 6.317 Å
   Li: 4 O at 1.92–2.04 Å
   Al: 4 O at 1.76 Å
   V: 4 O at 1.88–1.91 Å
   O: 1 Al at 1.76 Å, 1 V at 1.88–1.91 Å, 2 Li at 1.92–2.04 Å

D) Pna2_1, 83.5 Å³ per formula unit, energy above the lowest 20.3 kcal/mol; a = 10.940 Å, b = 6.359 Å, c = 4.801 Å
   Li: 4 O at 1.92–2.03 Å
   Al: 4 O at 1.76 Å
   V: 4 O at 1.87–1.94 Å
   O: 1 Al at 1.76 Å, 1 V at 1.87–1.94 Å, 2 Li at 1.92–2.03 Å

E) Pmn2_1, 78.0 Å³ per formula unit, energy above the lowest 13.7 kcal/mol; a = 4.034 Å, b = 5.698 Å, c = 6.784 Å
   Li: 5 O at 1.98–2.11 Å
   Al: 5 O at 1.77–2.02 Å
   V: 5 O at 1.88–2.03 Å
   O: 1 to 2 Al at 1.77–2.02 Å, 1 to 2 V at 1.88–2.03 Å, 2 to 3 Li at 1.98–2.11 Å

F) P1, 67.5 Å³ per formula unit, energy above the lowest 0.0 kcal/mol; a = 5.003 Å, b = 5.778 Å, c = 7.521 Å, α = 79.3 °, β = 71.6 °, γ = 89.8 °
   Li: 6 O at 2.04–2.28 Å
   Al: 6 O at 1.90–1.94 Å
   V: 6 O at 1.98–2.05 Å, 2 V at 2.82–2.86 Å
   O: 1 to 2 Al at 1.90–1.94 Å, 1 to 2 V at 1.98–2.05 Å, 3 Li at 2.04–2.28 Å

G) Pmn2_1, 82.9 Å³ per formula unit, energy above the lowest 20.1 kcal/mol; a = 6.287 Å, b = 5.514 Å, c = 4.783 Å
   Li: 4 O at 1.94–1.97 Å
   Al: 4 O at 1.76 Å
   V: 4 O at 1.88–1.94 Å
   O: 1 Al at 1.76 Å, 1 V at 1.88–1.94 Å, 2 Li at 1.94–1.97 Å

* * *

Crystal structures of Li3Al2VO6 (±8 kJ/mol)

a) P-1, 115.5 Å³ per formula unit, energy above the lowest 70.1 kJ/mol; a = 5.274 Å, b = 5.744 Å, c = 7.699 Å, α = 90.9 °, β = 97.8 °, γ = 90.5 °
   Li: 5 O at 1.94–2.24 Å
   Al: 5 O at 1.76–2.01 Å
   V: 5 O at 1.88–2.10 Å
   O: 1 to 2 Al at 1.76–2.01 Å, 0 to 1 V at 1.88–2.10 Å, 2 to 3 Li at 1.94–2.24 Å
b) P2_1/c, 116.2 Å³ per formula unit, energy above the lowest 100.1 kJ/mol; a = 5.784 Å, b = 10.021 Å, c = 9.807 Å, β = 125.1 °
   Li: 5 O at 1.87–2.19 Å
   Al: 5 O at 1.72–1.97 Å
   V: 5 O at 1.87–2.07 Å
   O: 1 to 2 Al at 1.72–1.97 Å, 2 to 4 Li at 1.87–2.19 Å, 0 to 1 V at 1.87–2.07 Å
c) C2/m, 99.3 Å³ per formula unit, energy above the lowest 0.0 kJ/mol; a = 4.941 Å, b = 8.510 Å, c = 5.009 Å, β = 109.4 °
   Li: 6 O at 2.05–2.15 Å
   Al: 6 O at 1.91 Å
   V: 6 O at 1.99–2.02 Å
   O: 2 Al at 1.91 Å, 1 V at 1.99–2.02 Å, 3 Li at 2.05–2.15 Å